## Relaxed crystal structures (calculated, from a machine-learned potential, ±0.7 kcal/mol per atom)

### Co3Al2Si3O12
Space group Ia-3d (No. 230), 160 atoms in the conventional cell
Cell: a = 11.401 Å
Al ×16 at 0.5000 0.0000 0.0000
Co ×24 at 0.0000 0.7500 0.8750
Si ×24 at 0.7500 0.3750 0.5000
O ×96 at 0.7835 0.0971 0.3018
Volume 185.2 Å³ per formula unit, formation energy -1240 kcal/mol

---

### TlSr2Co2AlO7
Space group P1 (No. 1), 13 atoms in the conventional cell
Cell: a = 3.987 Å, b = 3.999 Å, c = 11.040 Å, α = 89.92 °, β = 81.77 °, γ = 89.88 °
Sr ×1 at 0.6310 0.5016 0.7780
Sr ×1 at 0.4224 0.4985 0.2220
Al ×1 at 0.5166 0.6271 0.5005
Tl ×1 at 0.0922 0.0022 0.9988
Co ×1 at 0.1426 0.0117 0.6286
Co ×1 at 0.8873 0.0092 0.3699
O ×1 at 0.6740 0.9370 0.5976
O ×1 at 0.2099 0.4889 0.6199
O ×1 at 0.3538 0.9332 0.4021
O ×1 at 0.8275 0.4871 0.3829
O ×1 at 0.9921 0.0016 0.8199
O ×1 at 0.8716 0.9997 0.1811
O ×1 at 0.3790 0.5021 0.9987
Volume 174.2 Å³ per formula unit, formation energy -613 kcal/mol

---

### Sr2Co2YAlO7
Space group Ima2 (No. 46), 52 atoms in the conventional cell
Cell: a = 21.773 Å, b = 5.633 Å, c = 5.468 Å
Sr ×8 at 0.8471 0.5226 0.9880
Y ×4 at 0.0000 0.0000 0.4843
Al ×4 at 0.7500 0.0763 0.0107
Co ×8 at 0.9181 0.4962 0.4815
O ×4 at 0.7500 0.3368 0.8248
O ×8 at 0.9362 0.7276 0.7480
O ×8 at 0.9308 0.2740 0.2057
O ×8 at 0.8206 0.9410 0.9567
Volume 167.7 Å³ per formula unit, formation energy -830 kcal/mol

---

### CoAlW2O8
Space group P1 (No. 1), 12 atoms in the conventional cell
Cell: a = 4.991 Å, b = 5.429 Å, c = 5.623 Å, α = 70.41 °, β = 88.81 °, γ = 63.20 °
Al ×1 at 0.5214 0.1035 0.2831
Co ×1 at 0.0092 0.1243 0.5714
W ×1 at 0.3040 0.5707 0.6311
W ×1 at 0.7567 0.6199 0.9634
O ×1 at 0.3191 0.8764 0.3734
O ×1 at 0.2777 0.3386 0.4699
O ×1 at 0.3518 0.8230 0.8483
O ×1 at 0.2153 0.3816 0.9767
O ×1 at 0.7644 0.8513 0.1184
O ×1 at 0.7348 0.3200 0.2282
O ×1 at 0.7158 0.3635 0.7489
O ×1 at 0.8296 0.8233 0.6086
Volume 126.6 Å³ per formula unit, formation energy -613 kcal/mol

## Relaxed crystal structures (±5 kJ/mol per atom)

Zn3CoAl8O16
Space group P-4m2 (No. 115), 28 atoms in the conventional cell
Cell: a = 5.700 Å, c = 8.062 Å
Al ×4 at 0.5000 0.2501 0.3747; neighbours 6 O at 1.91 Å
Al ×4 at 0.0000 0.7498 0.8752; neighbours 6 O at 1.91 Å
Zn ×1 at 0.5000 0.5000 0.0000; neighbours 4 O at 1.94 Å
Zn ×2 at 0.5000 0.0000 0.7501; neighbours 4 O at 1.94 Å
Co ×1 at 0.0000 0.0000 0.5000; neighbours 4 O at 1.95 Å
O ×4 at 0.5000 0.7782 0.1389; neighbours 3 Al at 1.91 Å, 1 Zn at 1.94 Å
O ×4 at 0.0000 0.2790 0.6398; neighbours 3 Al at 1.91 Å, 1 Co at 1.95 Å
O ×4 at 0.0000 0.2216 0.1109; neighbours 3 Al at 1.91 Å, 1 Zn at 1.94 Å
O ×4 at 0.5000 0.7217 0.6108; neighbours 3 Al at 1.91 Å, 1 Zn at 1.94 Å
Volume 261.9 Å³ per formula unit, formation energy -8208 kJ/mol

Pr2Co6Al19
Space group C2/m (No. 12), 108 atoms in the conventional cell
Cell: a = 17.523 Å, b = 12.045 Å, c = 8.183 Å, β = 103.99 °
Pr ×4 at 0.7199 0.0000 0.2440; neighbours 13 Al at 3.05–3.28 Å, 6 Co at 3.35–4.05 Å, 2 Pr at 3.96–4.23 Å
Pr ×4 at 0.7194 0.0000 0.7272; neighbours 13 Al at 3.04–3.40 Å, 6 Co at 3.32–3.99 Å, 2 Pr at 3.96–4.23 Å
Al ×4 at 0.5000 0.6686 0.5000; neighbours 2 Co at 2.32 Å, 6 Al at 2.77–2.92 Å
Al ×8 at 0.3520 0.8325 0.0515; neighbours 3 Co at 2.50–2.61 Å, 7 Al at 2.64–2.98 Å, 2 Pr at 3.16 Å
Al ×4 at 0.9192 0.0000 0.8580; neighbours 2 Co at 2.46 Å, 6 Al at 2.80–2.91 Å, 1 Pr at 3.40 Å
Al ×8 at 0.1619 0.1121 0.4508; neighbours 2 Co at 2.47 Å, 6 Al at 2.59–2.99 Å, 2 Pr at 3.12–3.14 Å
Al ×8 at 0.3632 0.1758 0.5564; neighbours 3 Co at 2.47–2.65 Å, 5 Al at 2.59–2.87 Å, 2 Pr at 3.22 Å
Al ×8 at 0.5523 0.8824 0.6552; neighbours 4 Co at 2.40–2.52 Å, 6 Al at 2.63–2.92 Å, 1 Pr at 3.18 Å
Al ×8 at 0.4459 0.8837 0.8521; neighbours 4 Co at 2.41–2.51 Å, 6 Al at 2.60–2.88 Å, 1 Pr at 3.15 Å
Al ×8 at 0.2522 0.7492 0.7352; neighbours 2 Co at 2.33 Å, 8 Al at 2.85–2.99 Å, 2 Pr at 3.05 Å
Al ×8 at 0.8186 0.8834 0.0348; neighbours 2 Co at 2.46 Å, 8 Al at 2.66–2.97 Å, 2 Pr at 3.04–3.05 Å
Al ×8 at 0.4741 0.6737 0.1384; neighbours 3 Co at 2.45–2.65 Å, 7 Al at 2.64–2.89 Å
Al ×4 at 0.0875 0.0000 0.6854; neighbours 2 Co at 2.47 Å, 8 Al at 2.77–2.90 Å, 1 Pr at 3.28 Å
Co ×4 at 0.5615 0.0000 0.9055; neighbours 8 Al at 2.41–2.50 Å, 2 Co at 2.92–2.94 Å, 2 Pr at 3.41 Å
Co ×4 at 0.4383 0.0000 0.5939; neighbours 8 Al at 2.40–2.52 Å, 2 Co at 2.92–2.94 Å, 2 Pr at 3.32–3.35 Å
Co ×8 at 0.3794 0.6995 0.3115; neighbours 9 Al at 2.32–2.61 Å, 2 Pr at 3.63–3.99 Å
Co ×8 at 0.3844 0.6983 0.8298; neighbours 9 Al at 2.34–2.65 Å, 2 Pr at 3.69–4.05 Å
Volume 419.0 Å³ per formula unit, formation energy -1299 kJ/mol

Pr7Co6Al7
Space group P4/mbm (No. 127), 40 atoms in the conventional cell
Cell: a = 13.693 Å, c = 4.212 Å
Pr ×2 at 0.5000 0.5000 0.0000; neighbours 8 Al at 3.12 Å, 6 Pr at 3.63–4.21 Å, 4 Co at 3.64 Å
Pr ×4 at 0.3689 0.8689 0.5000; neighbours 6 Co at 2.91–3.09 Å, 5 Al at 3.02–3.30 Å, 6 Pr at 3.55–4.21 Å
Pr ×8 at 0.5473 0.7609 0.0000; neighbours 5 Co at 2.56–3.96 Å, 7 Al at 3.12–3.35 Å, 6 Pr at 3.55–4.21 Å
Al ×2 at 0.0000 0.5000 0.0000; neighbours 4 Co at 2.54 Å, 8 Pr at 3.30–3.34 Å
Al ×4 at 0.2131 0.7131 0.5000; neighbours 5 Co at 2.68 Å, 2 Al at 2.80 Å, 5 Pr at 3.02–3.12 Å
Al ×8 at 0.6368 0.5971 0.5000; neighbours 2 Co at 2.50 Å, 1 Al at 2.80 Å, 7 Pr at 3.12–3.35 Å
Co ×4 at 0.0737 0.5737 0.5000; neighbours 3 Al at 2.54–2.70 Å, 1 Co at 2.85 Å, 6 Pr at 2.91–3.11 Å
Co ×8 at 0.8346 0.7921 0.0000; neighbours 1 Co at 2.45 Å, 4 Al at 2.50–2.68 Å, 6 Pr at 2.56–3.96 Å
Volume 394.8 Å³ per formula unit, formation energy -825 kJ/mol
Same arrangement of atoms: Sm7Co6Al7, Nd7Co6Al7

Pr2Co2Al
Space group C2/c (No. 15), 20 atoms in the conventional cell
Cell: a = 9.534 Å, b = 5.589 Å, c = 7.704 Å, β = 104.11 °
Pr ×8 at 0.8549 0.6492 0.8550; neighbours 6 Co at 2.93–3.06 Å, 4 Al at 3.19–3.42 Å, 8 Pr at 3.52–5.00 Å
Al ×4 at 0.0000 0.1247 0.7500; neighbours 4 Co at 2.57 Å, 8 Pr at 3.19–3.42 Å
Co ×8 at 0.1406 0.1429 0.5053; neighbours 2 Co at 2.42–3.11 Å, 2 Al at 2.57 Å, 6 Pr at 2.93–3.06 Å
Volume 99.5 Å³ per formula unit, formation energy -143 kJ/mol